Crystal structures (computed, from a machine-learned potential, ±0.03 eV/atom)

### MgSi6O12
Space group P-1 (No. 2), 19 atoms in the conventional cell
Cell: a = 5.289 Å, b = 7.045 Å, c = 7.563 Å, α = 84.54 °, β = 83.37 °, γ = 74.32 °
Mg ×1 at 0.0000 0.0000 0.0000; neighbours 6 O at 1.89–2.23 Å
Si ×2 at 0.9368 0.2962 0.7123; neighbours 4 O at 1.58–1.65 Å
Si ×2 at 0.5052 0.0634 0.8444; neighbours 3 O at 1.61–1.64 Å, 1 Si at 2.44 Å
Si ×2 at 0.0943 0.2521 0.3064; neighbours 4 O at 1.56–1.65 Å
O ×2 at 0.1344 0.4737 0.2684; neighbours 2 Si at 1.58–1.63 Å
O ×2 at 0.3933 0.1019 0.2986; neighbours 2 Si at 1.61–1.65 Å
O ×2 at 0.9651 0.2390 0.5119; neighbours 2 Si at 1.59–1.63 Å
O ×2 at 0.9368 0.1920 0.1686; neighbours 1 Si at 1.56 Å, 1 Mg at 1.89 Å
O ×2 at 0.2886 0.7968 0.1708; neighbours 2 Si at 1.64 Å, 1 Mg at 2.23 Å
O ×2 at 0.7971 0.8159 0.1877; neighbours 2 Si at 1.63–1.65 Å, 1 Mg at 2.21 Å
Volume 268.9 Å³ per formula unit, formation energy -2.917 eV/atom

### Mg3Si2O9
Space group Cm (No. 8), 28 atoms in the conventional cell
Cell: a = 5.170 Å, b = 9.711 Å, c = 6.669 Å, β = 92.42 °
Mg ×4 at 0.1457 0.8182 0.5332; neighbours 6 O at 1.92–2.21 Å
Mg ×2 at 0.1271 0.5000 0.5248; neighbours 6 O at 2.01–2.34 Å
Si ×4 at 0.0301 0.6628 0.9478; neighbours 4 O at 1.62–1.66 Å
O ×2 at 0.5632 0.5000 0.6364; neighbours 1 O at 1.58 Å, 3 Mg at 1.95–2.34 Å
O ×4 at 0.7903 0.8372 0.3945; neighbours 3 Mg at 1.94–2.03 Å
O ×2 at 0.7346 0.5000 0.4457; neighbours 1 O at 1.58 Å, 3 Mg at 1.92–2.07 Å
O ×4 at 0.7827 0.7482 0.0282; neighbours 2 Si at 1.63 Å
O ×2 at 0.5390 0.0000 0.0220; neighbours 2 Si at 1.66 Å
O ×4 at 0.0187 0.6646 0.7049; neighbours 1 Si at 1.62 Å, 3 Mg at 2.01–2.21 Å
Volume 167.3 Å³ per formula unit, formation energy -2.378 eV/atom

### MgSiO3
Space group C2/c (No. 15), 40 atoms in the conventional cell
Cell: a = 9.349 Å, b = 8.781 Å, c = 4.972 Å, β = 102.41 °
Mg ×4 at 0.5000 0.5956 0.7500; neighbours 6 O at 2.03–2.13 Å
Mg ×4 at 0.5000 0.2287 0.7500; neighbours 6 O at 1.99–2.31 Å
Si ×8 at 0.2984 0.9094 0.7148; neighbours 4 O at 1.58–1.67 Å
O ×8 at 0.3534 0.0583 0.9213; neighbours 2 Si at 1.67 Å, 1 Mg at 2.31 Å
O ×8 at 0.3788 0.2348 0.3679; neighbours 1 Si at 1.58 Å, 2 Mg at 1.99–2.03 Å
O ×8 at 0.1217 0.9085 0.6407; neighbours 1 Si at 1.61 Å, 3 Mg at 2.03–2.13 Å
Volume 49.8 Å³ per formula unit, formation energy -3.223 eV/atom

### MgSiO3
Space group Pm-3m (No. 221), 5 atoms in the conventional cell
Cell: a = 3.479 Å
Mg ×1 at 0.5000 0.5000 0.5000; neighbours 12 O at 2.46 Å
Si ×1 at 0.0000 0.0000 0.0000; neighbours 6 O at 1.74 Å
O ×3 at 0.0000 0.0000 0.5000; neighbours 2 Si at 1.74 Å, 4 Mg at 2.46 Å
Volume 42.1 Å³ per formula unit, formation energy -2.762 eV/atom

### MgSiO3
Space group Pbcn (No. 60), 40 atoms in the conventional cell
Cell: a = 9.226 Å, b = 8.687 Å, c = 5.295 Å
Mg ×4 at 0.5000 0.4041 0.2500; neighbours 6 O at 2.00–2.17 Å
Mg ×4 at 0.5000 0.2369 0.7500; neighbours 6 O at 2.04–2.31 Å
Si ×8 at 0.2078 0.4088 0.9338; neighbours 4 O at 1.59–1.66 Å
O ×8 at 0.3498 0.0254 0.7108; neighbours 2 Si at 1.64–1.66 Å, 1 Mg at 2.31 Å
O ×8 at 0.3768 0.7499 0.9301; neighbours 1 Si at 1.59 Å, 2 Mg at 2.00–2.04 Å
O ×8 at 0.3821 0.4063 0.9215; neighbours 1 Si at 1.61 Å, 3 Mg at 2.04–2.17 Å
Volume 53.0 Å³ per formula unit, formation energy -3.225 eV/atom

### MgSiO4
Space group C2/m (No. 12), 12 atoms in the conventional cell
Cell: a = 6.074 Å, b = 6.720 Å, c = 2.837 Å, β = 92.74 °
Mg ×2 at 0.5000 0.0000 0.5000; neighbours 6 O at 1.99–2.17 Å
Si ×2 at 0.0000 0.0000 0.0000; neighbours 6 O at 1.64–1.85 Å
O ×4 at 0.5000 0.3231 0.5000; neighbours 2 Si at 1.85 Å, 1 Mg at 2.17 Å
O ×4 at 0.7300 0.0000 0.0243; neighbours 1 Si at 1.64 Å, 2 Mg at 1.99 Å
Volume 57.8 Å³ per formula unit, formation energy -2.106 eV/atom

### MgSiO3
Space group P2_1/c (No. 14), 40 atoms in the conventional cell
Cell: a = 7.598 Å, b = 11.329 Å, c = 6.113 Å, β = 110.17 °
Mg ×4 at 0.7612 0.0404 0.0865; neighbours 4 O at 1.90–2.11 Å
Mg ×4 at 0.1303 0.1833 0.4052; neighbours 4 O at 1.93–1.97 Å
Si ×4 at 0.1234 0.6023 0.8274; neighbours 4 O at 1.58–1.74 Å
Si ×4 at 0.4951 0.1284 0.3052; neighbours 3 O at 1.54–1.61 Å
O ×4 at 0.0317 0.4718 0.7752; neighbours 1 Si at 1.62 Å, 2 Mg at 1.97–1.98 Å
O ×4 at 0.7162 0.0988 0.3903; neighbours 2 Si at 1.61–1.74 Å, 1 Mg at 2.11 Å
O ×4 at 0.9616 0.8056 0.3322; neighbours 1 Si at 1.62 Å, 2 Mg at 1.95 Å
O ×4 at 0.2376 0.6384 0.6660; neighbours 1 Si at 1.58 Å, 1 Mg at 1.90 Å
O ×4 at 0.3971 0.1614 0.4787; neighbours 1 Si at 1.54 Å, 1 Mg at 1.93 Å
O ×4 at 0.3975 0.4056 0.5467; neighbours 1 Si at 1.54 Å, 1 Mg at 1.94 Å
Volume 61.7 Å³ per formula unit, formation energy -2.883 eV/atom

### Mg2SiO4
Space group P2_12_12_1 (No. 19), 28 atoms in the conventional cell
Cell: a = 5.517 Å, b = 6.455 Å, c = 8.514 Å
Mg ×4 at 0.4162 0.5621 0.0288; neighbours 5 O at 1.93–2.17 Å
Mg ×4 at 0.0809 0.7092 0.2656; neighbours 5 O at 1.96–2.19 Å
Si ×4 at 0.0802 0.9504 0.5971; neighbours 4 O at 1.60–1.66 Å
O ×4 at 0.3775 0.2561 0.9966; neighbours 1 Si at 1.60 Å, 2 Mg at 1.99 Å
O ×4 at 0.3985 0.5722 0.2550; neighbours 1 Si at 1.62 Å, 2 Mg at 1.93–1.96 Å
O ×4 at 0.0328 0.6342 0.0167; neighbours 1 Si at 1.65 Å, 3 Mg at 2.10–2.19 Å
O ×4 at 0.6486 0.5194 0.8351; neighbours 1 Si at 1.66 Å, 3 Mg at 1.99–2.11 Å
Volume 75.8 Å³ per formula unit, formation energy -3.141 eV/atom